Relaxed crystal structures (computed, machine-learned potential, ±0.05 eV/atom)

Li2FeTiO4
Space group C2/m (No. 12), 64 atoms in the conventional cell
Cell: a = 19.599 Å, b = 5.891 Å, c = 5.113 Å, β = 100.14 °
Li ×2 at 0.5000 0.0000 0.0000; neighbours 6 O at 2.17–2.23 Å
Li ×2 at 0.5000 0.5000 0.0000; neighbours 6 O at 2.20 Å
Li ×4 at 0.7464 0.0000 0.4990; neighbours 6 O at 2.15–2.28 Å
Li ×4 at 0.2500 0.2500 0.0000; neighbours 6 O at 2.05–2.17 Å
Li ×4 at 0.5000 0.2464 0.5000; neighbours 6 O at 2.05–2.15 Å
Ti ×4 at 0.3735 0.5000 0.2753; neighbours 6 O at 1.88–2.08 Å, 2 Fe at 2.84 Å
Ti ×4 at 0.3764 0.0000 0.2255; neighbours 6 O at 1.88–2.07 Å, 2 Fe at 2.84 Å
Fe ×8 at 0.6250 0.2504 0.2497; neighbours 6 O at 2.02–2.13 Å, 2 Ti at 2.84 Å
O ×4 at 0.6864 0.0000 0.0994; neighbours 1 Ti at 1.88 Å, 3 Li at 2.05–2.17 Å, 2 Fe at 2.13 Å
O ×4 at 0.6787 0.5000 0.1065; neighbours 2 Fe at 2.02 Å, 1 Ti at 2.04 Å, 3 Li at 2.17–2.28 Å
O ×4 at 0.4359 0.5000 0.5997; neighbours 1 Ti at 1.88 Å, 3 Li at 2.07–2.21 Å, 2 Fe at 2.12 Å
O ×4 at 0.4292 0.0000 0.6081; neighbours 2 Fe at 2.03 Å, 1 Ti at 2.05 Å, 3 Li at 2.15–2.23 Å
O ×8 at 0.4332 0.2465 0.1438; neighbours 2 Ti at 1.92–2.08 Å, 3 Li at 2.05–2.20 Å, 1 Fe at 2.13 Å
O ×8 at 0.6831 0.2518 0.6430; neighbours 2 Ti at 1.93–2.07 Å, 3 Li at 2.05–2.22 Å, 1 Fe at 2.13 Å
Volume 72.6 Å³ per formula unit, formation energy -2.485 eV/atom

VSO8
Space group P2_1/c (No. 14), 40 atoms in the conventional cell
Cell: a = 5.274 Å, b = 14.986 Å, c = 9.662 Å, β = 121.31 °
V ×4 at 0.1703 0.5842 0.2421; neighbours 6 O at 1.59–2.26 Å
S ×4 at 0.6142 0.3951 0.3834; neighbours 4 O at 1.44–1.49 Å
O ×4 at 0.5839 0.1113 0.3460; neighbours 1 O at 1.31 Å, 1 V at 1.93 Å
O ×4 at 0.5827 0.6210 0.3112; neighbours 1 O at 1.31 Å, 1 V at 1.99 Å
O ×4 at 0.8414 0.3776 0.3415; neighbours 1 S at 1.47 Å
O ×4 at 0.9923 0.6755 0.2016; neighbours 1 V at 1.59 Å
O ×4 at 0.1352 0.0210 0.3982; neighbours 1 V at 1.75 Å
O ×4 at 0.5397 0.3018 0.3948; neighbours 1 S at 1.47 Å
O ×4 at 0.3670 0.4471 0.2637; neighbours 1 S at 1.44 Å, 1 V at 2.26 Å
O ×4 at 0.7483 0.4417 0.5420; neighbours 1 S at 1.49 Å, 1 V at 1.94 Å
Volume 163.1 Å³ per formula unit, formation energy -0.984 eV/atom

Mg5Si6
Space group Cm (No. 8), 44 atoms in the conventional cell
Cell: a = 27.279 Å, b = 3.802 Å, c = 7.923 Å, β = 92.09 °
Mg ×2 at 0.1540 0.0000 0.0617; neighbours 4 Si at 2.70–2.81 Å, 6 Mg at 3.15–3.36 Å
Mg ×2 at 0.4371 0.5000 0.5826; neighbours 5 Si at 2.80–3.00 Å, 6 Mg at 3.20–3.33 Å
Mg ×2 at 0.4786 0.0000 0.9027; neighbours 6 Si at 2.72–3.12 Å, 3 Mg at 3.02–3.33 Å
Mg ×2 at 0.3428 0.0000 0.1041; neighbours 9 Si at 2.72–3.11 Å, 3 Mg at 3.29–3.38 Å
Mg ×2 at 0.2424 0.5000 0.1614; neighbours 7 Si at 2.72–2.90 Å, 5 Mg at 3.15–3.52 Å
Mg ×2 at 0.1032 0.5000 0.7517; neighbours 4 Si at 2.61–2.73 Å, 3 Mg at 3.03–3.36 Å
Mg ×2 at 0.4721 0.0000 0.2826; neighbours 7 Si at 2.63–3.06 Å, 3 Mg at 3.02–3.22 Å
Mg ×2 at 0.3490 0.0000 0.6901; neighbours 7 Si at 2.83–2.89 Å, 3 Mg at 3.20–3.29 Å
Mg ×2 at 0.2420 0.5000 0.6054; neighbours 9 Si at 2.67–2.93 Å, 2 Mg at 3.51 Å
Mg ×2 at 0.1287 0.5000 0.3825; neighbours 7 Si at 2.72–3.13 Å, 4 Mg at 3.03–3.51 Å
Si ×2 at 0.1700 0.0000 0.6674; neighbours 2 Si at 2.43–2.47 Å, 6 Mg at 2.73–3.13 Å
Si ×2 at 0.2012 0.0000 0.3834; neighbours 2 Si at 2.39–2.43 Å, 7 Mg at 2.74–2.85 Å
Si ×2 at 0.4079 0.5000 0.2133; neighbours 2 Si at 2.39–2.42 Å, 5 Mg at 2.63–3.00 Å
Si ×2 at 0.3961 0.5000 0.9096; neighbours 2 Si at 2.42–2.64 Å, 7 Mg at 2.85–2.95 Å
Si ×2 at 0.0330 0.0000 0.1269; neighbours 3 Si at 2.40–2.50 Å, 4 Mg at 2.84–2.96 Å
Si ×2 at 0.2370 0.0000 0.8851; neighbours 3 Si at 2.47–2.55 Å, 5 Mg at 2.70–2.93 Å
Si ×2 at 0.3447 0.5000 0.4152; neighbours 3 Si at 2.39–2.44 Å, 5 Mg at 2.80–3.11 Å
Si ×2 at 0.0148 0.5000 0.5869; neighbours 2 Si at 2.44 Å, 5 Mg at 2.64–2.85 Å
Si ×2 at 0.0492 0.0000 0.4390; neighbours 3 Si at 2.44–2.50 Å, 4 Mg at 2.93–3.06 Å
Si ×2 at 0.2887 0.0000 0.3880; neighbours 3 Si at 2.39–2.44 Å, 6 Mg at 2.73–2.89 Å
Si ×2 at 0.2993 0.5000 0.8858; neighbours 3 Si at 2.55–2.64 Å, 6 Mg at 2.67–2.83 Å
Si ×2 at 0.0836 0.5000 0.0711; neighbours 2 Si at 2.40 Å, 5 Mg at 2.61–3.12 Å
Volume 205.3 Å³ per formula unit, formation energy 0.095 eV/atom

Cr5Te6Se2
Space group P3m1 (No. 156), 13 atoms in the conventional cell
Cell: a = 3.806 Å, c = 24.132 Å
Cr ×1 at 0.6667 0.3333 0.0221; neighbours 3 Se at 2.51 Å, 3 Te at 2.81 Å, 1 Cr at 3.41 Å
Cr ×1 at 0.6667 0.3333 0.7398; neighbours 6 Te at 2.67–2.79 Å, 1 Cr at 3.40 Å
Cr ×1 at 0.6667 0.3333 0.4877; neighbours 6 Te at 2.69 Å
Cr ×1 at 0.6667 0.3333 0.2589; neighbours 3 Se at 2.51 Å, 3 Te at 2.73 Å
Cr ×1 at 0.6667 0.3333 0.8806; neighbours 6 Te at 2.76 Å, 2 Cr at 3.40 Å
Te ×1 at 0.0000 0.0000 0.9498; neighbours 6 Cr at 2.76–2.81 Å
Te ×1 at 0.0000 0.0000 0.6770; neighbours 3 Cr at 2.67 Å
Te ×1 at 0.0000 0.0000 0.4231; neighbours 3 Cr at 2.69 Å
Te ×1 at 0.0000 0.0000 0.1919; neighbours 3 Cr at 2.73 Å
Te ×1 at 0.3333 0.6667 0.8108; neighbours 6 Cr at 2.77–2.79 Å
Te ×1 at 0.3333 0.6667 0.5517; neighbours 3 Cr at 2.69 Å
Se ×1 at 0.3333 0.6667 0.3096; neighbours 3 Cr at 2.51 Å
Se ×1 at 0.3333 0.6667 0.0720; neighbours 3 Cr at 2.51 Å
Volume 302.8 Å³ per formula unit, formation energy -0.341 eV/atom

* * *

PbFeZrP3O12
Space group R3c (No. 161), 108 atoms in the conventional cell
Cell: a = 8.635 Å, c = 23.281 Å
Zr ×6 at 0.3333 0.6667 0.5195
Fe ×6 at 0.0000 0.0000 0.6540
P ×18 at 0.9482 0.3211 0.5817
Pb ×6 at 0.6667 0.3333 0.3478
O ×18 at 0.1204 0.6196 0.3620
O ×18 at 0.1349 0.4832 0.5727
O ×18 at 0.9656 0.1537 0.5909
O ×18 at 0.5383 0.8485 0.4690
Volume 250.6 Å³ per formula unit, formation energy -2.563 eV/atom

---

Sm3InSe6
Space group Pnnm (No. 58), 40 atoms in the conventional cell
Cell: a = 14.085 Å, b = 17.284 Å, c = 4.043 Å
Sm ×4 at 0.7475 0.6055 0.0000
Sm ×4 at 0.9579 0.7766 0.0000
Sm ×4 at 0.1861 0.6454 0.0000
In ×2 at 0.5000 0.5000 0.0000
In ×2 at 0.5000 0.0000 0.0000
Se ×4 at 0.9768 0.6039 0.0000
Se ×4 at 0.0936 0.9139 0.0000
Se ×4 at 0.3080 0.0198 0.0000
Se ×4 at 0.3169 0.7859 0.0000
Se ×4 at 0.1105 0.7484 0.5000
Se ×4 at 0.1136 0.1150 0.5000
Volume 246.0 Å³ per formula unit, formation energy -1.803 eV/atom

---

Rb2NaEuCl6
Space group Fm-3m (No. 225), 40 atoms in the conventional cell
Cell: a = 10.617 Å
Rb ×8 at 0.2500 0.7500 0.7500
Na ×4 at 0.0000 0.0000 0.0000
Eu ×4 at 0.5000 0.5000 0.5000
Cl ×24 at 0.7489 0.0000 0.0000
Volume 299.2 Å³ per formula unit, formation energy -2.315 eV/atom
Same arrangement of atoms: Ba2NdUO6, Rb2HgScBr6, Rb2NaSmF6, Rb2HgScCl6

---

Be2CoIr
Space group Fm-3m (No. 225), 16 atoms in the conventional cell
Cell: a = 5.391 Å
Be ×8 at 0.2500 0.2500 0.2500
Co ×4 at 0.5000 0.5000 0.5000
Ir ×4 at 0.5000 0.5000 0.0000
Volume 39.2 Å³ per formula unit, formation energy -0.435 eV/atom
Same arrangement of atoms: SrPmPt2, YHoZn2, ErAgHg2, Li2TlSn

---

CrCo2Al
Space group Fm-3m (No. 225), 16 atoms in the conventional cell
Cell: a = 5.712 Å
Al ×4 at 0.0000 0.0000 0.0000
Cr ×4 at 0.5000 0.0000 0.0000
Co ×8 at 0.2500 0.2500 0.7500
Volume 46.6 Å³ per formula unit, formation energy -0.207 eV/atom
Same arrangement of atoms: MgLuAu2, RhAgCd2, Pd2AgTl, TiNi2Zn

---

AgV2P2O10
Space group P2_1/c (No. 14), 60 atoms in the conventional cell
Cell: a = 5.241 Å, b = 8.072 Å, c = 16.905 Å, β = 91.74 °
V ×4 at 0.6447 0.6288 0.0698
V ×4 at 0.9656 0.4661 0.3525
Ag ×4 at 0.5748 0.2901 0.1874
P ×4 at 0.8672 0.2364 0.0168
P ×4 at 0.8545 0.0745 0.3172
O ×4 at 0.6785 0.8083 0.1094
O ×4 at 0.3615 0.6434 0.9866
O ×4 at 0.3844 0.5282 0.1390
O ×4 at 0.8823 0.6730 0.9850
O ×4 at 0.9004 0.5178 0.1415
O ×4 at 0.7311 0.5753 0.3227
O ×4 at 0.8556 0.2630 0.3019
O ×4 at 0.1776 0.4915 0.2651
O ×4 at 0.1570 0.6353 0.4061
O ×4 at 0.8403 0.3880 0.4473
Volume 178.7 Å³ per formula unit, formation energy -2.276 eV/atom

---

MoWTeSe2S
Space group P3m1 (No. 156), 12 atoms in the conventional cell
Cell: a = 3.301 Å, c = 34.519 Å
Te ×1 at 0.0000 0.0000 0.7099
Te ×1 at 0.0000 0.0000 0.6004
Mo ×1 at 0.0000 0.0000 0.4646
Mo ×1 at 0.3333 0.6667 0.2848
W ×1 at 0.0000 0.0000 0.0983
W ×1 at 0.3333 0.6667 0.6552
Se ×1 at 0.0000 0.0000 0.3328
Se ×1 at 0.3333 0.6667 0.0502
Se ×1 at 0.3333 0.6667 0.1465
Se ×1 at 0.0000 0.0000 0.2368
S ×1 at 0.3333 0.6667 0.4207
S ×1 at 0.3333 0.6667 0.5085
Volume 162.9 Å³ per formula unit, formation energy -0.559 eV/atom

---

Fe3NiP2
Space group Pmc2_1 (No. 26), 12 atoms in the conventional cell
Cell: a = 3.523 Å, b = 6.539 Å, c = 5.775 Å
Fe ×2 at 0.0000 0.5869 0.9711
Fe ×2 at 0.5000 0.3179 0.1441
Fe ×2 at 0.0000 0.1829 0.8546
Ni ×2 at 0.5000 0.9156 0.0291
P ×2 at 0.5000 0.6299 0.2662
P ×2 at 0.0000 0.8710 0.7350
Volume 66.5 Å³ per formula unit, formation energy -0.425 eV/atom